Relaxed crystal structures (calculated, from a machine-learned potential, ±0.03 eV per atom)

### Cu2WO4
Space group P-1 (No. 2), 28 atoms in the conventional cell
Cell: a = 7.054 Å, b = 8.065 Å, c = 8.228 Å, α = 115.91 °, β = 102.84 °, γ = 103.89 °
Cu ×2 at 0.4041 0.6789 0.1211
Cu ×2 at 0.1086 0.7552 0.1819
Cu ×2 at 0.0776 0.5335 0.7870
Cu ×2 at 0.6970 0.9376 0.4473
W ×2 at 0.4433 0.0412 0.2152
W ×2 at 0.9153 0.0727 0.1899
O ×2 at 0.1170 0.9595 0.0753
O ×2 at 0.7922 0.5901 0.1061
O ×2 at 0.4173 0.2026 0.4240
O ×2 at 0.0495 0.3329 0.3055
O ×2 at 0.3879 0.0939 0.9953
O ×2 at 0.7343 0.1352 0.3531
O ×2 at 0.0169 0.9945 0.3465
O ×2 at 0.3350 0.3502 0.7662
Volume 94.7 Å³ per formula unit, formation energy -6.76 eV per formula unit

### Cu2WO4
Space group P-1 (No. 2), 28 atoms in the conventional cell
Cell: a = 6.688 Å, b = 7.230 Å, c = 8.634 Å, α = 75.62 °, β = 77.29 °, γ = 83.61 °
Cu ×2 at 0.7692 0.6076 0.2994
Cu ×2 at 0.9748 0.6719 0.4919
Cu ×2 at 0.3668 0.1813 0.5279
Cu ×2 at 0.3477 0.5226 0.4161
W ×2 at 0.7694 0.1045 0.7073
W ×2 at 0.8979 0.1604 0.1062
O ×2 at 0.9012 0.0858 0.9035
O ×2 at 0.7763 0.5644 0.9837
O ×2 at 0.5826 0.2718 0.7802
O ×2 at 0.6896 0.0374 0.2223
O ×2 at 0.9490 0.8551 0.7375
O ×2 at 0.6670 0.0378 0.5590
O ×2 at 0.7207 0.3931 0.1022
O ×2 at 0.1199 0.3322 0.9364
Volume 98.5 Å³ per formula unit, formation energy -5.72 eV per formula unit

### Cu3YW4O12
Space group Im-3 (No. 204), 40 atoms in the conventional cell
Cell: a = 7.571 Å
Y ×2 at 0.5000 0.5000 0.5000
Cu ×6 at 0.5000 0.0000 0.0000
W ×8 at 0.7500 0.7500 0.7500
O ×24 at 0.8137 0.7132 0.0000
Volume 217.0 Å³ per formula unit, formation energy -36.98 eV per formula unit
Same arrangement of atoms: Cu3YCr4O12, Zn3Ti4SnO12, CaFe3Ti4O12, CaCu3Mn4O12

### Cu3Y2W6O24
Space group P-1 (No. 2), 35 atoms in the conventional cell
Cell: a = 5.941 Å, b = 6.009 Å, c = 13.377 Å, α = 90.92 °, β = 99.72 °, γ = 110.00 °
Y ×2 at 0.9745 0.3456 0.6635
Cu ×1 at 0.5000 0.5000 0.5000
Cu ×2 at 0.5473 0.1714 0.8542
W ×2 at 0.6734 0.7397 0.7516
W ×2 at 0.6822 0.4264 0.0784
W ×2 at 0.6829 0.0644 0.4120
O ×2 at 0.9508 0.2189 0.5019
O ×2 at 0.9603 0.8721 0.8196
O ×2 at 0.9517 0.5535 0.1732
O ×2 at 0.7274 0.5767 0.6439
O ×2 at 0.7581 0.2635 0.9866
O ×2 at 0.7842 0.8990 0.3314
O ×2 at 0.4889 0.1894 0.5136
O ×2 at 0.4868 0.8477 0.8463
O ×2 at 0.4740 0.5329 0.1790
O ×2 at 0.3067 0.6531 0.6509
O ×2 at 0.3260 0.3101 0.9830
O ×2 at 0.3399 0.9744 0.3134
Volume 440.8 Å³ per formula unit, formation energy -77.68 eV per formula unit

* * *

Relaxed crystal structures (±0.7 kcal/mol per atom)

### ZnCu4W5O20
Space group P1 (No. 1), 60 atoms in the conventional cell
Cell: a = 4.691 Å, b = 7.494 Å, c = 18.891 Å, α = 91.19 °, β = 95.65 °, γ = 93.72 °
Zn ×1; neighbours 5 O at 1.99–2.10 Å
Zn ×1; neighbours 5 O at 1.99–2.10 Å
Cu ×1; neighbours 6 O at 1.95–2.44 Å
Cu ×1; neighbours 6 O at 1.95–2.45 Å
Cu ×1; neighbours 6 O at 1.95–2.43 Å
Cu ×1; neighbours 6 O at 1.95–2.47 Å
Cu ×1; neighbours 6 O at 1.94–2.38 Å
Cu ×1; neighbours 6 O at 1.95–2.35 Å
Cu ×1; neighbours 6 O at 1.94–2.42 Å
Cu ×1; neighbours 6 O at 1.94–2.42 Å
W ×1; neighbours 6 O at 1.77–2.24 Å
W ×1; neighbours 6 O at 1.77–2.20 Å
W ×1; neighbours 6 O at 1.77–2.19 Å
W ×1; neighbours 6 O at 1.77–2.19 Å
W ×1; neighbours 6 O at 1.76–2.23 Å
W ×1; neighbours 6 O at 1.76–2.17 Å
W ×1; neighbours 6 O at 1.76–2.17 Å
W ×1; neighbours 6 O at 1.76–2.19 Å
W ×1; neighbours 6 O at 1.77–2.20 Å
W ×1; neighbours 6 O at 1.77–2.20 Å
O ×1; neighbours 2 W at 1.96–2.03 Å, 1 Zn at 1.99 Å
O ×1; neighbours 2 W at 1.97–2.03 Å, 1 Zn at 1.99 Å
O ×1; neighbours 1 Cu at 1.96 Å, 2 W at 1.99–2.04 Å
O ×1; neighbours 1 Cu at 1.95 Å, 2 W at 1.99–2.03 Å
O ×1; neighbours 1 Cu at 1.96 Å, 2 W at 1.97–2.04 Å
O ×1; neighbours 1 Cu at 1.95 Å, 2 W at 1.97–2.06 Å
O ×1; neighbours 1 Cu at 1.94 Å, 2 W at 1.97–2.06 Å
O ×1; neighbours 1 Cu at 1.95 Å, 2 W at 1.99–2.02 Å
O ×1; neighbours 1 Cu at 1.96 Å, 2 W at 2.00 Å
O ×1; neighbours 1 Cu at 1.96 Å, 2 W at 2.00–2.03 Å
O ×1; neighbours 1 W at 1.77 Å, 1 Cu at 2.00 Å
O ×1; neighbours 1 W at 1.77 Å, 1 Cu at 1.97 Å
O ×1; neighbours 1 W at 1.77 Å, 2 Cu at 1.94–2.44 Å
O ×1; neighbours 1 W at 1.77 Å, 2 Cu at 1.94–2.45 Å
O ×1; neighbours 1 W at 1.76 Å, 2 Cu at 1.97–2.43 Å
O ×1; neighbours 1 W at 1.76 Å, 2 Cu at 1.95–2.47 Å
O ×1; neighbours 1 W at 1.76 Å, 1 Zn at 2.04 Å, 1 Cu at 2.38 Å
O ×1; neighbours 1 W at 1.76 Å, 1 Zn at 2.04 Å, 1 Cu at 2.35 Å
O ×1; neighbours 1 W at 1.77 Å, 2 Cu at 1.95–2.42 Å
O ×1; neighbours 1 W at 1.77 Å, 2 Cu at 1.95–2.42 Å
O ×1; neighbours 2 W at 1.86–2.23 Å, 1 Zn at 2.04 Å
O ×1; neighbours 2 W at 1.85–2.24 Å, 1 Zn at 2.04 Å
O ×1; neighbours 2 W at 1.81–2.20 Å, 1 Cu at 2.31 Å
O ×1; neighbours 2 W at 1.82–2.19 Å, 1 Cu at 2.33 Å
O ×1; neighbours 2 W at 1.82–2.19 Å, 1 Cu at 2.33 Å
O ×1; neighbours 2 W at 1.83–2.17 Å, 1 Cu at 2.28 Å
O ×1; neighbours 2 W at 1.82–2.19 Å, 1 Cu at 2.27 Å
O ×1; neighbours 2 W at 1.81–2.20 Å, 1 Cu at 2.35 Å
O ×1; neighbours 2 W at 1.81–2.20 Å, 1 Cu at 2.35 Å
O ×1; neighbours 2 W at 1.82–2.17 Å, 1 Cu at 2.38 Å
O ×1; neighbours 1 W at 1.83 Å, 1 Cu at 1.98 Å, 1 Zn at 2.10 Å
O ×1; neighbours 1 W at 1.82 Å, 1 Cu at 2.00 Å, 1 Zn at 2.10 Å
O ×1; neighbours 1 W at 1.84 Å, 2 Cu at 1.99 Å
O ×1; neighbours 1 W at 1.84 Å, 2 Cu at 1.97–2.00 Å
O ×1; neighbours 1 W at 1.84 Å, 2 Cu at 1.97–2.00 Å
O ×1; neighbours 1 W at 1.83 Å, 1 Cu at 1.99 Å, 1 Zn at 2.06 Å
O ×1; neighbours 1 W at 1.82 Å, 1 Cu at 1.98 Å, 1 Zn at 2.06 Å
O ×1; neighbours 1 W at 1.84 Å, 2 Cu at 1.97–1.99 Å
O ×1; neighbours 1 W at 1.85 Å, 2 Cu at 1.97–2.00 Å
O ×1; neighbours 1 W at 1.85 Å, 2 Cu at 1.97–2.00 Å
Volume 329.6 Å³ per formula unit, formation energy -1276 kcal/mol

### Zn3CuW4O16
Space group P2 (No. 3), 24 atoms in the conventional cell
Cell: a = 6.668 Å, b = 5.738 Å, c = 6.837 Å, β = 92.53 °
Zn ×2; neighbours 6 O at 2.02–2.32 Å
Zn ×1; neighbours 6 O at 2.03–2.24 Å
Cu ×1; neighbours 6 O at 1.97–2.22 Å
W ×1; neighbours 6 O at 1.80–2.12 Å
W ×1; neighbours 6 O at 1.79–2.14 Å
W ×2; neighbours 6 O at 1.78–2.13 Å
O ×2; neighbours 2 W at 1.90–2.14 Å, 1 Zn at 2.02 Å
O ×2; neighbours 2 W at 1.90–2.12 Å, 1 Zn at 2.02 Å
O ×2; neighbours 2 W at 1.90–2.13 Å, 1 Zn at 2.03 Å
O ×2; neighbours 2 W at 1.89–2.12 Å, 1 Cu at 2.07 Å
O ×2; neighbours 1 W at 1.79 Å, 2 Zn at 2.05–2.23 Å
O ×2; neighbours 1 W at 1.80 Å, 1 Cu at 1.97 Å, 1 Zn at 2.32 Å
O ×2; neighbours 1 W at 1.79 Å, 2 Zn at 2.04–2.24 Å
O ×2; neighbours 1 W at 1.78 Å, 1 Zn at 2.04 Å, 1 Cu at 2.22 Å
Volume 261.3 Å³ per formula unit, formation energy -1133 kcal/mol

### Zn2CuWO6
Space group Pc (No. 7), 20 atoms in the conventional cell
Cell: a = 4.953 Å, b = 5.101 Å, c = 9.677 Å, β = 120.69 °
Zn ×2; neighbours 5 O at 2.02–2.15 Å
Zn ×2; neighbours 4 O at 1.96–2.16 Å
Cu ×2; neighbours 4 O at 1.86–2.10 Å
W ×2; neighbours 6 O at 1.87–2.06 Å
O ×2; neighbours 2 Zn at 1.96–2.15 Å, 1 Cu at 2.01 Å, 1 W at 2.06 Å
O ×2; neighbours 1 W at 1.89 Å, 1 Zn at 2.02 Å, 1 Cu at 2.10 Å
O ×2; neighbours 1 Cu at 1.87 Å, 1 W at 1.87 Å, 1 Zn at 2.16 Å
O ×2; neighbours 1 Cu at 1.86 Å, 1 W at 1.88 Å, 1 Zn at 2.12 Å
O ×2; neighbours 1 W at 1.90 Å, 2 Zn at 1.98–2.04 Å
O ×2; neighbours 1 W at 1.92 Å, 2 Zn at 2.04 Å
Volume 105.1 Å³ per formula unit, formation energy -397 kcal/mol

### ZnCuW2O7
Space group P-1 (No. 2), 66 atoms in the conventional cell
Cell: a = 8.743 Å, b = 8.883 Å, c = 11.614 Å, α = 77.22 °, β = 89.78 °, γ = 89.86 °
Zn ×2; neighbours 6 O at 1.98–2.26 Å
Zn ×2; neighbours 6 O at 1.99–2.30 Å
Zn ×2; neighbours 6 O at 1.99–2.25 Å
Cu ×2; neighbours 2 O at 1.85 Å
Cu ×2; neighbours 2 O at 1.86 Å
Cu ×2; neighbours 2 O at 1.87 Å
W ×2; neighbours 5 O at 1.76–2.22 Å
W ×2; neighbours 5 O at 1.78–2.04 Å, 1 W at 2.59 Å
W ×2; neighbours 5 O at 1.77–2.04 Å, 1 W at 2.59 Å
W ×2; neighbours 5 O at 1.74–2.06 Å
W ×2; neighbours 5 O at 1.76–2.15 Å
W ×2; neighbours 5 O at 1.75–2.22 Å
O ×2; neighbours 2 W at 1.91–2.15 Å, 1 Zn at 2.10 Å
O ×2; neighbours 2 W at 1.94–1.98 Å, 1 Zn at 2.26 Å
O ×2; neighbours 2 W at 1.80–1.94 Å
O ×2; neighbours 1 W at 1.76 Å, 1 Zn at 2.05 Å
O ×2; neighbours 1 W at 1.86 Å, 2 Zn at 1.98–2.06 Å
O ×2; neighbours 1 Cu at 1.85 Å, 1 W at 1.88 Å, 1 Zn at 1.99 Å
O ×2; neighbours 2 W at 1.79–2.04 Å
O ×2; neighbours 1 W at 1.75 Å, 1 Zn at 2.06 Å
O ×2; neighbours 2 W at 1.87–2.06 Å, 1 Zn at 2.30 Å
O ×2; neighbours 1 W at 1.86 Å, 2 Zn at 1.99–2.07 Å
O ×2; neighbours 2 W at 1.84–2.22 Å, 1 Zn at 2.22 Å
O ×2; neighbours 1 W at 1.82 Å, 1 Cu at 1.86 Å, 1 Zn at 2.20 Å
O ×2; neighbours 1 W at 1.77 Å, 1 Cu at 1.87 Å
O ×2; neighbours 1 W at 1.83 Å, 1 Cu at 1.87 Å, 1 Zn at 2.05 Å
O ×2; neighbours 2 W at 1.78–2.04 Å
O ×2; neighbours 2 W at 1.84–2.22 Å, 1 Zn at 2.13 Å
O ×2; neighbours 1 W at 1.74 Å, 1 Zn at 2.09 Å
O ×2; neighbours 1 W at 1.78 Å, 1 Cu at 1.86 Å
O ×2; neighbours 1 W at 1.84 Å, 1 Cu at 1.86 Å, 1 Zn at 2.16 Å
O ×2; neighbours 1 W at 1.76 Å, 1 Zn at 2.12 Å
O ×2; neighbours 2 W at 1.93–1.99 Å, 1 Zn at 2.25 Å
Volume 146.6 Å³ per formula unit, formation energy -457 kcal/mol